Solid-state reactions, energies at 0 K (calculated)

Ag3N + NdCl3 = 3 AgCl + NdN   8 ± 6 kcal/mol
Sc2Se3 + 2 NdF3 = 2 ScF3 + Nd2Se3   −5 ± 9 kcal/mol
2 SrBr2 + ZrTe2 = 2 SrTe + ZrBr4   57 ± 6 kcal/mol

AgN3 polymorphs (±0.6 kcal/mol)

a) Ibam, 48.2 Å³ per formula unit, energy above the lowest 0.0 kcal/mol
   Ag: 8 N at 2.55–2.74 Å
   N: 1 N at 1.18 Å, 4 Ag at 2.55–2.74 Å
   N: 2 N at 1.18 Å

b) I4/mcm, 48.0 Å³ per formula unit, energy above the lowest 0.0 kcal/mol
   Ag: 8 N at 2.64 Å
   N: 1 N at 1.18 Å, 4 Ag at 2.64 Å
   N: 2 N at 1.18 Å

Solid-state reactions, energies at 0 K

4 Ag3N + 3 ZrBr4 ⟶ 12 AgBr + Zr3N4   -346 ± 20 kcal/mol
3 KF + AlCl3 ⟶ 3 KCl + AlF3   -98 ± 1.7 kcal/mol
Be3N2 + 3 SrO ⟶ 3 BeO + Sr3N2   63 ± 9 kcal/mol
2 Lu2O3 + 3 HfBr4 ⟶ 4 LuBr3 + 3 HfO2   -114 ± 10 kcal/mol
3 Ag2Se + Al2Te3 ⟶ 3 Ag2Te + Al2Se3   -50 ± 10 kcal/mol
2 NaBr + CdF2 ⟶ 2 NaF + CdBr2   -10 ± 1.2 kcal/mol

Crystal structures (±3 kJ/mol per atom)

### Ag2N4SO4
Space group Cc (No. 9), 44 atoms in the conventional cell
Cell: a = 8.444 Å, b = 9.004 Å, c = 7.082 Å, β = 98.56 °
Ag ×4; neighbours 3 O at 2.45–2.53 Å, 2 N at 2.50–2.56 Å
Ag ×4; neighbours 2 N at 2.35–2.58 Å, 4 O at 2.36–2.72 Å
S ×4; neighbours 4 O at 1.47–1.50 Å
N ×4; neighbours 2 N at 1.26–1.51 Å, 1 Ag at 2.56 Å
N ×4; neighbours 2 N at 1.26–1.51 Å, 1 Ag at 2.58 Å
N ×4; neighbours 2 N at 1.26–1.52 Å, 1 Ag at 2.50 Å
N ×4; neighbours 2 N at 1.26–1.52 Å, 1 Ag at 2.35 Å
O ×4; neighbours 1 S at 1.47 Å, 2 Ag at 2.53–2.72 Å
O ×4; neighbours 1 S at 1.50 Å, 2 Ag at 2.36–2.45 Å
O ×4; neighbours 1 S at 1.48 Å, 2 Ag at 2.49–2.55 Å
O ×4; neighbours 1 S at 1.47 Å, 1 Ag at 2.72 Å
Volume 133.1 Å³ per formula unit, formation energy 18 kJ/mol

### Ag3NSe3O3
Space group Cc (No. 9), 40 atoms in the conventional cell
Cell: a = 8.094 Å, b = 10.437 Å, c = 8.701 Å, β = 109.31 °
Ag ×4; neighbours 2 O at 2.37–2.51 Å, 2 Se at 2.64–2.71 Å
Ag ×4; neighbours 1 O at 2.37 Å, 2 Se at 2.56–2.63 Å
Ag ×4; neighbours 1 O at 2.34 Å, 3 Se at 2.65–2.91 Å
Se ×4; neighbours 3 O at 1.66–1.84 Å
Se ×4; neighbours 1 N at 1.93 Å, 3 Ag at 2.63–2.71 Å
Se ×4; neighbours 1 N at 1.93 Å, 4 Ag at 2.56–2.91 Å
N ×4; neighbours 1 O at 1.44 Å, 2 Se at 1.93 Å
O ×4; neighbours 1 Se at 1.66 Å, 2 Ag at 2.34–2.51 Å
O ×4; neighbours 1 Se at 1.66 Å, 2 Ag at 2.37 Å
O ×4; neighbours 1 N at 1.44 Å, 1 Se at 1.84 Å
Volume 173.4 Å³ per formula unit, formation energy -61 kJ/mol

### Ag3NSeO3
Space group R3c (No. 161), 48 atoms in the conventional cell
Cell: a = 8.425 Å, c = 11.400 Å
Ag ×18; neighbours 1 N at 2.16 Å, 3 O at 2.19–2.74 Å
Se ×6; neighbours 3 O at 1.67 Å, 1 N at 1.71 Å
N ×6; neighbours 1 Se at 1.71 Å, 3 Ag at 2.16 Å
O ×18; neighbours 1 Se at 1.67 Å, 3 Ag at 2.19–2.74 Å
Volume 116.8 Å³ per formula unit, formation energy -91 kJ/mol

Solid-state reactions, energies at 0 K

2 Ag3N + Y2Se3 -> 3 Ag2Se + 2 YN   -446 ± 40 kJ/mol
2 K3N + La2Te3 -> 3 K2Te + 2 LaN   -1064 ± 40 kJ/mol
2 SrF2 + ZrSe2 -> 2 SrSe + ZrF4   66 ± 30 kJ/mol
MgSe + CaF2 -> MgF2 + CaSe   -48 ± 14 kJ/mol
3 AgI + AlN -> Ag3N + AlI3   517 ± 30 kJ/mol
Rb2Te + Ag2O -> Rb2O + Ag2Te   17 ± 17 kJ/mol
2 LiF + CaSe -> Li2Se + CaF2   33 ± 17 kJ/mol
3 BeBr2 + Y2O3 -> 3 BeO + 2 YBr3   -514 ± 20 kJ/mol
CaBr2 + BaTe -> CaTe + BaBr2   -36 ± 14 kJ/mol
3 Rb2Te + 2 YF3 -> 6 RbF + Y2Te3   330 ± 50 kJ/mol

Bond lengths by coordination number

| bond | neighbours | average length, median (Å) | average length, middle 80% (Å) | crystals | example |
| --- | --- | --- | --- | --- | --- |
| Ag–N | 1 | 2.25 | 2.11–2.43 | 6 | AgFeN |
| Ag–N | 2 | 2.11 | 2.07–2.19 | 38 | AgZnN |
| Ag–N | 3 | 2.34 | 2.24–2.64 | 10 | AgC4N3 |
| Ag–N | 4 | 2.32 | 2.26–2.40 | 10 | AgHBC12N9F18 |